# Relaxed crystal structures (computed, ±0.03 eV per atom)

Cu6O
Space group P1 (No. 1), 7 atoms in the conventional cell
Cell: a = 2.631 Å, b = 4.410 Å, c = 17.268 Å, α = 87.59 °, β = 89.67 °, γ = 72.65 °
Cu ×1 at 0.8739 0.8368 0.8267; neighbours 7 Cu at 2.48–2.63 Å
Cu ×1 at 0.2618 0.0377 0.1314; neighbours 2 O at 1.92 Å, 5 Cu at 2.48–2.59 Å
Cu ×1 at 0.9768 0.6125 0.0713; neighbours 2 O at 2.02 Å, 10 Cu at 2.48–2.64 Å
Cu ×1 at 0.1507 0.2792 0.8811; neighbours 10 Cu at 2.49–2.63 Å
Cu ×1 at 0.7083 0.1544 0.0041; neighbours 12 Cu at 2.51–2.64 Å
Cu ×1 at 0.4321 0.7112 0.9459; neighbours 12 Cu at 2.48–2.63 Å
O ×1 at 0.5963 0.3683 0.1395; neighbours 4 Cu at 1.92–2.02 Å
Volume 191.1 Å³ per formula unit, formation energy 1.38 eV per formula unit

---

TmTl3Te6
Space group P1 (No. 1), 10 atoms in the conventional cell
Cell: a = 6.017 Å, b = 6.348 Å, c = 9.697 Å, α = 90.78 °, β = 105.02 °, γ = 115.45 °
Tm ×1 at 0.9083 0.0810 0.9330; neighbours 7 Te at 3.04–3.23 Å, 3 Tl at 3.23–4.04 Å
Tl ×1 at 0.1652 0.8689 0.5462; neighbours 3 Te at 3.21–3.32 Å, 2 Tl at 3.41–3.54 Å
Tl ×1 at 0.5728 0.4147 0.3819; neighbours 6 Te at 3.31–3.45 Å, 1 Tl at 3.41 Å
Tl ×1 at 0.1626 0.6193 0.8709; neighbours 5 Te at 3.21–3.46 Å, 3 Tm at 3.23–4.04 Å, 1 Tl at 3.54 Å
Te ×1 at 0.7765 0.0836 0.6047; neighbours 1 Te at 2.91 Å, 1 Tm at 3.08 Å, 3 Tl at 3.21–3.40 Å
Te ×1 at 0.6897 0.8527 0.1758; neighbours 3 Te at 3.00–3.02 Å, 1 Tm at 3.07 Å, 2 Tl at 3.38–3.46 Å
Te ×1 at 0.2098 0.8892 0.1859; neighbours 3 Te at 2.98–3.02 Å, 1 Tm at 3.23 Å, 2 Tl at 3.31–3.37 Å
Te ×1 at 0.4227 0.1787 0.8721; neighbours 2 Tm at 3.10–3.15 Å, 1 Te at 3.18 Å, 2 Tl at 3.21–3.31 Å
Te ×1 at 0.9981 0.3777 0.2145; neighbours 2 Te at 2.98 Å, 1 Tm at 3.08 Å, 2 Tl at 3.32–3.45 Å
Te ×1 at 0.5944 0.6343 0.7151; neighbours 2 Te at 2.91–3.18 Å, 1 Tm at 3.04 Å, 3 Tl at 3.30–3.45 Å
Volume 319.7 Å³ per formula unit, formation energy -4.52 eV per formula unit

---

TiP2O7
Space group Pa-3 (No. 205), 40 atoms in the conventional cell
Cell: a = 8.094 Å
Ti ×4 at 0.5000 0.5000 0.0000; neighbours 6 O at 1.91 Å
P ×8 at 0.1118 0.8882 0.3882; neighbours 4 O at 1.50–1.57 Å
O ×24 at 0.0861 0.9420 0.2124; neighbours 1 P at 1.50 Å, 1 Ti at 1.91 Å
O ×4 at 0.0000 0.0000 0.5000; neighbours 2 P at 1.57 Å
Volume 132.6 Å³ per formula unit, formation energy -27.23 eV per formula unit

# Relaxed crystal structures (±1.2 kcal/mol per atom)

MnPtSb
Space group F-43m (No. 216), 12 atoms in the conventional cell
Cell: a = 6.094 Å
Mn ×4 at 0.2500 0.2500 0.7500; neighbours 4 Pt at 2.64 Å, 4 Sb at 2.64 Å
Sb ×4 at 0.5000 0.0000 0.0000; neighbours 4 Mn at 2.64 Å, 6 Pt at 3.05 Å
Pt ×4 at 0.0000 0.0000 0.0000; neighbours 4 Mn at 2.64 Å, 6 Sb at 3.05 Å
Volume 56.6 Å³ per formula unit, formation energy -7 kcal/mol

Li4CrH8P6O22
Space group P2_1/c (No. 14), 82 atoms in the conventional cell
Cell: a = 7.311 Å, b = 16.909 Å, c = 7.390 Å, β = 90.63 °
Li ×4 at 0.2862 0.3059 0.0839; neighbours 4 O at 1.96–2.08 Å
Li ×4 at 0.9250 0.3662 0.1579; neighbours 4 O at 1.91–2.42 Å
Cr ×2 at 0.5000 0.5000 0.0000; neighbours 6 O at 2.04–2.50 Å
P ×4 at 0.8036 0.0866 0.0516; neighbours 4 O at 1.47–1.62 Å
P ×4 at 0.0063 0.6978 0.2129; neighbours 4 O at 1.48–1.60 Å
P ×4 at 0.3818 0.6625 0.1602; neighbours 4 O at 1.47–1.61 Å
H ×4 at 0.7789 0.5760 0.1524; neighbours 1 O at 0.98 Å
H ×4 at 0.4900 0.3877 0.2892; neighbours 1 O at 0.97 Å
H ×4 at 0.3043 0.4340 0.2934; neighbours 1 O at 0.98 Å
H ×4 at 0.7370 0.4963 0.2585; neighbours 1 O at 0.98 Å
O ×4 at 0.9640 0.1471 0.1083; neighbours 2 P at 1.59–1.61 Å
O ×4 at 0.9261 0.6456 0.0694; neighbours 1 P at 1.50 Å, 2 Li at 2.02–2.08 Å
O ×4 at 0.3309 0.5963 0.0339; neighbours 1 P at 1.50 Å, 1 Cr at 2.06 Å, 1 Li at 2.42 Å
O ×4 at 0.8315 0.0085 0.1350; neighbours 1 P at 1.47 Å
O ×4 at 0.6279 0.1313 0.1360; neighbours 2 P at 1.60–1.62 Å
O ×4 at 0.2190 0.9068 0.1485; neighbours 1 P at 1.49 Å, 1 Li at 1.91 Å
O ×4 at 0.6817 0.5399 0.1897; neighbours 2 H at 0.98 Å, 1 Cr at 2.04 Å
O ×4 at 0.3818 0.4001 0.2182; neighbours 2 H at 0.97–0.98 Å, 1 Li at 2.00 Å, 1 Cr at 2.50 Å
O ×4 at 0.5492 0.7083 0.1291; neighbours 1 P at 1.47 Å, 1 Li at 2.01 Å
O ×4 at 0.2098 0.7217 0.1563; neighbours 2 P at 1.60 Å
O ×4 at 0.9151 0.7727 0.2606; neighbours 1 P at 1.48 Å, 2 Li at 1.96–2.05 Å
Volume 456.7 Å³ per formula unit, formation energy -1957 kcal/mol

V6O7F5
Space group P1 (No. 1), 18 atoms in the conventional cell
Cell: a = 4.558 Å, b = 5.505 Å, c = 7.605 Å, α = 86.10 °, β = 88.87 °, γ = 89.16 °
V ×1 at 0.5234 0.8261 0.6452; neighbours 3 O at 1.87–1.96 Å, 3 F at 1.99–2.10 Å, 1 V at 2.82 Å
V ×1 at 0.4935 0.5006 0.9965; neighbours 4 O at 1.93–2.03 Å, 2 F at 2.02 Å
V ×1 at 0.5010 0.1805 0.3596; neighbours 4 O at 1.86–2.05 Å, 2 F at 2.07 Å, 1 V at 2.82 Å
V ×1 at 0.0004 0.3361 0.6728; neighbours 4 O at 1.95–2.02 Å, 2 F at 2.01 Å
V ×1 at 0.9770 0.6436 0.3164; neighbours 4 O at 1.83–1.90 Å, 2 F at 2.12–2.15 Å
V ×1 at 0.0035 0.0062 0.0027; neighbours 2 O at 1.89–1.98 Å, 4 F at 1.95–2.00 Å
O ×1 at 0.8072 0.3728 0.4352; neighbours 3 V at 1.86–2.02 Å
O ×1 at 0.8042 0.7072 0.0980; neighbours 3 V at 1.86–2.03 Å
O ×1 at 0.6884 0.5375 0.7690; neighbours 3 V at 1.93–1.95 Å
O ×1 at 0.7245 0.8651 0.4291; neighbours 3 V at 1.87–2.04 Å
O ×1 at 0.3013 0.1232 0.5744; neighbours 3 V at 1.86–1.96 Å
O ×1 at 0.2956 0.4764 0.2354; neighbours 3 V at 1.83–2.05 Å
O ×1 at 0.1861 0.2927 0.9066; neighbours 3 V at 1.89–1.98 Å
F ×1 at 0.7941 0.0341 0.7732; neighbours 3 V at 2.00–2.02 Å
F ×1 at 0.6906 0.1971 0.1091; neighbours 3 V at 1.95–2.07 Å
F ×1 at 0.2934 0.8037 0.8879; neighbours 3 V at 1.95–2.10 Å
F ×1 at 0.2137 0.9679 0.2309; neighbours 3 V at 2.00–2.15 Å
F ×1 at 0.2019 0.6290 0.5581; neighbours 3 V at 1.99–2.12 Å
Volume 190.3 Å³ per formula unit, formation energy -1136 kcal/mol

Ag8GeSe6
Space group Pmn2_1 (No. 31), 30 atoms in the conventional cell
Cell: a = 7.829 Å, b = 7.686 Å, c = 10.783 Å
Ag ×2 at 0.5000 0.2760 0.5196; neighbours 3 Se at 2.57–2.81 Å
Ag ×4 at 0.6944 0.8475 0.8451; neighbours 4 Se at 2.55–3.15 Å
Ag ×4 at 0.6989 0.4590 0.7291; neighbours 3 Se at 2.65–2.70 Å
Ag ×4 at 0.7039 0.8996 0.1349; neighbours 4 Se at 2.60–2.92 Å
Ag ×2 at 0.0000 0.6279 0.4550; neighbours 4 Se at 2.61–2.70 Å
Ge ×2 at 0.5000 0.7517 0.4807; neighbours 4 Se at 2.34–2.36 Å
Se ×4 at 0.2518 0.7505 0.6023; neighbours 1 Ge at 2.34 Å, 4 Ag at 2.65–2.75 Å
Se ×2 at 0.0000 0.4899 0.8492; neighbours 1 Ge at 2.34 Å, 3 Ag at 2.57–2.70 Å
Se ×2 at 0.0000 0.0020 0.8504; neighbours 1 Ge at 2.36 Å, 5 Ag at 2.67–2.92 Å
Se ×2 at 0.0000 0.8185 0.2528; neighbours 8 Ag at 2.62–3.15 Å
Se ×2 at 0.0000 0.2955 0.5054; neighbours 5 Ag at 2.55–2.61 Å
Volume 324.4 Å³ per formula unit, formation energy -75 kcal/mol